Crystal structures (computed, from a machine-learned potential, ±5 kJ/mol per atom)

Ba4Cu3YO9
Space group Pm-3n (No. 223), 34 atoms in the conventional cell
Cell: a = 8.044 Å
Ba ×8 at 0.7500 0.2500 0.2500; neighbours 9 O at 2.84 Å
Y ×2 at 0.0000 0.0000 0.0000; neighbours 6 O at 2.20 Å
Cu ×6 at 0.0000 0.5000 0.0000; neighbours 4 O at 1.82–2.01 Å
O ×12 at 0.0000 0.2732 0.0000; neighbours 1 Cu at 1.82 Å, 1 Y at 2.20 Å, 4 Ba at 2.85 Å
O ×6 at 0.5000 0.2500 0.0000; neighbours 2 Cu at 2.01 Å, 4 Ba at 2.84 Å
Volume 260.2 Å³ per formula unit, formation energy -3815 kJ/mol

LuAlO3
Space group P6_3cm (No. 185), 30 atoms in the conventional cell
Cell: a = 5.808 Å, c = 11.405 Å
Lu ×4 at 0.6667 0.3333 0.0173; neighbours 7 O at 2.19–2.48 Å
Lu ×2 at 0.0000 0.0000 0.4747; neighbours 7 O at 2.22–2.33 Å
Al ×6 at 0.3343 0.3343 0.7502; neighbours 5 O at 1.81–1.96 Å
O ×4 at 0.6667 0.3333 0.2346; neighbours 3 Al at 1.94 Å, 1 Lu at 2.48 Å
O ×6 at 0.3053 0.3053 0.5916; neighbours 1 Al at 1.82 Å, 3 Lu at 2.19–2.22 Å
O ×6 at 0.3603 0.3603 0.9084; neighbours 1 Al at 1.81 Å, 3 Lu at 2.23 Å
O ×2 at 0.0000 0.0000 0.2706; neighbours 3 Al at 1.96 Å, 1 Lu at 2.33 Å
Volume 55.5 Å³ per formula unit, formation energy -1786 kJ/mol

BaNd2Ti3O10
Space group Cmcm (No. 63), 64 atoms in the conventional cell
Cell: a = 3.883 Å, b = 27.833 Å, c = 7.602 Å
Ba ×4 at 0.0000 0.7432 0.7500; neighbours 9 O at 2.65–3.63 Å
Nd ×4 at 0.0000 0.5800 0.2500; neighbours 10 O at 2.42–2.93 Å
Nd ×4 at 0.0000 0.5729 0.7500; neighbours 12 O at 2.37–3.04 Å
Ti ×8 at 0.0000 0.8537 0.4949; neighbours 6 O at 1.74–2.26 Å
Ti ×4 at 0.5000 0.5000 0.5000; neighbours 6 O at 1.91–1.96 Å
O ×8 at 0.5000 0.8691 0.4920; neighbours 2 Ti at 1.99 Å, 2 Nd at 2.42–2.45 Å, 1 Ba at 3.63 Å
O ×8 at 0.0000 0.7922 0.4515; neighbours 1 Ti at 1.74 Å, 3 Ba at 2.65–2.66 Å
O ×8 at 0.0000 0.9331 0.5562; neighbours 2 Ti at 1.91–2.26 Å, 4 Nd at 2.46–3.04 Å
O ×4 at 0.0000 0.5000 0.0000; neighbours 2 Ti at 1.94 Å, 4 Nd at 2.78–2.93 Å
O ×4 at 0.5000 0.5177 0.7500; neighbours 2 Ti at 1.96 Å, 2 Nd at 2.48 Å
O ×4 at 0.5000 0.6219 0.7500; neighbours 2 Ti at 1.98 Å, 2 Nd at 2.37 Å
O ×4 at 0.0000 0.8522 0.7500; neighbours 2 Ti at 1.94 Å, 2 Nd at 2.71 Å, 1 Ba at 3.03 Å
Volume 205.4 Å³ per formula unit, formation energy -5499 kJ/mol

Sr2TbZrO6
Space group Fm-3m (No. 225), 40 atoms in the conventional cell
Cell: a = 8.365 Å
Sr ×8 at 0.2500 0.7500 0.7500; neighbours 12 O at 2.96 Å
Tb ×4 at 0.0000 0.5000 0.5000; neighbours 6 O at 2.12 Å
Zr ×4 at 0.5000 0.0000 0.0000; neighbours 6 O at 2.07 Å
O ×24 at 0.2531 0.0000 0.0000; neighbours 1 Zr at 2.07 Å, 1 Tb at 2.12 Å, 4 Sr at 2.96 Å
Volume 146.3 Å³ per formula unit, formation energy -3301 kJ/mol

YScPd2
Space group Fm-3m (No. 225), 16 atoms in the conventional cell
Cell: a = 6.759 Å
Y ×4 at 0.0000 0.0000 0.5000; neighbours 8 Pd at 2.93 Å, 6 Sc at 3.38 Å
Sc ×4 at 0.0000 0.5000 0.5000; neighbours 8 Pd at 2.93 Å, 6 Y at 3.38 Å
Pd ×8 at 0.7500 0.7500 0.2500; neighbours 4 Y at 2.93 Å, 4 Sc at 2.93 Å, 6 Pd at 3.38 Å
Volume 77.2 Å³ per formula unit, formation energy -339 kJ/mol

SrCaLaSbO6
Space group Cccm (No. 66), 40 atoms in the conventional cell
Cell: a = 8.268 Å, b = 8.333 Å, c = 8.535 Å
Sr ×4 at 0.5000 0.5000 0.7500; neighbours 8 O at 2.59–2.94 Å
Ca ×4 at 0.5000 0.0000 0.7500; neighbours 8 O at 2.57–2.94 Å
La ×4 at 0.7500 0.7500 0.0000; neighbours 6 O at 2.30–2.38 Å
Sb ×4 at 0.7500 0.7500 0.5000; neighbours 6 O at 1.97–1.99 Å
O ×8 at 0.2500 0.2500 0.7308; neighbours 1 Sb at 1.97 Å, 1 La at 2.30 Å, 2 Ca at 2.94 Å, 2 Sr at 2.94 Å
O ×8 at 0.3286 0.9756 0.0000; neighbours 1 Sb at 1.99 Å, 1 La at 2.38 Å, 2 Ca at 2.57 Å
O ×8 at 0.4758 0.6751 0.0000; neighbours 1 Sb at 1.97 Å, 1 La at 2.35 Å, 2 Sr at 2.59 Å
Volume 147.0 Å³ per formula unit, formation energy -2743 kJ/mol